# Crystal structures of MgEr3 (calculated, machine-learned potential, ±7 meV/atom)

a) P6_3/mmc, 112.9 Å³ per formula unit, energy above the lowest 29 meV/atom; a = 6.874 Å, c = 5.518 Å
   Er (0.337, 0.168, 0.750): 4 Mg at 3.39–3.44 Å, 8 Er at 3.40–3.47 Å
   Mg (0.333, 0.667, 0.750): 12 Er at 3.39–3.44 Å

b) P4/mmm, 112.7 Å³ per formula unit, energy above the lowest 0 meV/atom; a = 3.535 Å, c = 9.019 Å
   Er (0.500, 0.500, 0.766): 4 Mg at 3.27 Å, 9 Er at 3.46–4.22 Å
   Er (0.000, 0.000, 0.500): 12 Er at 3.46–3.54 Å
   Mg (0.000, 0.000, 0.000): 8 Er at 3.27 Å

* * *

# Mg2EEr in Fm-3m (No. 225): E = Ce, Pr, Nd, Sm, Ho and Tm (±0.05 eV/atom)

compound,a (Å),volume per formula unit (Å³),E–Mg distance (Å),formation energy (eV/atom)
Mg2CeEr,7.629,111.0,3.30,-0.094
Mg2PrEr,7.610,110.2,3.30,-0.108
Mg2NdEr,7.592,109.4,3.29,-0.107
Mg2SmEr,7.563,108.1,3.27,-0.103
Mg2HoEr,7.488,105.0,3.24,-0.100
Mg2TmEr,7.474,104.4,3.24,-0.088

* * *

# Crystal structures of Mg3Er (±3 kJ/mol)

a) Fm-3m, 95.3 Å³ per formula unit, relative energy 2.4 kJ/mol
   Er: 14 Mg at 3.14–3.63 Å
   Mg: 4 Er at 3.14 Å, 4 Mg at 3.14 Å
   Mg: 8 Mg at 3.14 Å, 6 Er at 3.63 Å

b) P6_3/mmc, 97.4 Å³ per formula unit, relative energy 0.0 kJ/mol
   Er: 12 Mg at 3.23–3.30 Å, 6 Er at 4.60 Å
   Mg: 8 Mg at 3.19–3.36 Å, 4 Er at 3.23–3.30 Å